## Relaxed crystal structures (computed, machine-learned potential, ±1.2 kcal/mol per atom)

LiCu2Nd6O12
Space group C2/m (No. 12), 42 atoms in the conventional cell
Cell: a = 16.281 Å, b = 5.540 Å, c = 6.574 Å, β = 112.18 °
Li ×2 at 0.5000 0.5000 0.5000; neighbours 4 O at 2.02 Å
Nd ×4 at 0.7856 0.0000 0.3658; neighbours 8 O at 2.30–2.64 Å
Nd ×4 at 0.8832 0.0000 0.9745; neighbours 8 O at 2.31–2.63 Å
Nd ×4 at 0.9513 0.5000 0.6939; neighbours 8 O at 2.32–2.63 Å
Cu ×4 at 0.6669 0.0000 0.8336; neighbours 4 O at 1.90–1.96 Å
O ×8 at 0.6665 0.2501 0.3318; neighbours 4 Nd at 2.30–2.32 Å
O ×4 at 0.7500 0.2500 0.0000; neighbours 2 Cu at 1.96 Å, 4 Nd at 2.63 Å
O ×4 at 0.5000 0.2502 0.0000; neighbours 4 Nd at 2.31–2.32 Å
O ×8 at 0.5866 0.2445 0.6725; neighbours 1 Cu at 1.90 Å, 1 Li at 2.02 Å, 4 Nd at 2.60–2.63 Å
Volume 274.5 Å³ per formula unit, formation energy -1472 kcal/mol

Li2VF5
Space group P2_1/c (No. 14), 32 atoms in the conventional cell
Cell: a = 8.483 Å, b = 7.812 Å, c = 5.821 Å, β = 90.53 °
Li ×4 at 0.4294 0.7780 0.0203; neighbours 4 F at 1.84–1.86 Å
Li ×4 at 0.8232 0.0223 0.7275; neighbours 4 F at 1.77–1.95 Å
V ×4 at 0.2420 0.0958 0.7347; neighbours 6 F at 1.84–2.03 Å
F ×4 at 0.8016 0.7005 0.0777; neighbours 1 Li at 1.95 Å, 2 V at 1.97–2.03 Å
F ×4 at 0.3010 0.9706 0.0134; neighbours 2 Li at 1.85 Å, 1 V at 1.96 Å
F ×4 at 0.7138 0.4005 0.9505; neighbours 2 Li at 1.86–1.95 Å, 1 V at 1.91 Å
F ×4 at 0.4518 0.1911 0.7166; neighbours 2 Li at 1.84 Å, 1 V at 1.93 Å
F ×4 at 0.0304 0.0447 0.7564; neighbours 1 Li at 1.77 Å, 1 V at 1.84 Å
Volume 96.4 Å³ per formula unit, formation energy -585 kcal/mol

EuPaO4
Space group I4_1/amd (No. 141), 24 atoms in the conventional cell, origin choice 2
Cell: a = 5.396 Å, c = 10.717 Å
Eu ×4 at 0.5000 0.7500 0.3750; neighbours 8 O at 2.38 Å
Pa ×4 at 0.0000 0.2500 0.3750; neighbours 8 O at 2.29 Å
O ×16 at 0.7358 0.0000 0.0000; neighbours 2 Pa at 2.29 Å, 2 Eu at 2.38 Å
Volume 78.0 Å³ per formula unit, formation energy -539 kcal/mol

TbCeO4
Space group Fd-3m (No. 227), 96 atoms in the conventional cell, origin choice 2
Cell: a = 10.609 Å
Tb ×16 at 0.2500 0.0000 0.2500; neighbours 8 O at 2.27–2.30 Å
Ce ×16 at 0.0000 0.7500 0.2500; neighbours 8 O at 2.30–2.33 Å
O ×48 at 0.3750 0.8750 0.1295; neighbours 2 Tb at 2.27 Å, 2 Ce at 2.33 Å
O ×8 at 0.1250 0.1250 0.6250; neighbours 4 Ce at 2.30 Å
O ×8 at 0.1250 0.6250 0.6250; neighbours 4 Tb at 2.30 Å
Volume 74.6 Å³ per formula unit, formation energy -494 kcal/mol

CrVP4O14
Space group P1 (No. 1), 20 atoms in the conventional cell
Cell: a = 4.757 Å, b = 6.918 Å, c = 7.813 Å, α = 89.44 °, β = 89.20 °, γ = 73.86 °
V ×1 at 0.2213 0.2714 0.5077; neighbours 6 O at 1.81–1.91 Å
Cr ×1 at 0.7798 0.7314 0.0067; neighbours 6 O at 1.94–1.97 Å
P ×1 at 0.3926 0.4958 0.1847; neighbours 4 O at 1.48–1.60 Å
P ×1 at 0.2322 0.8908 0.7713; neighbours 4 O at 1.49–1.61 Å
P ×1 at 0.7754 0.1077 0.2675; neighbours 4 O at 1.48–1.58 Å
P ×1 at 0.6077 0.5067 0.6930; neighbours 4 O at 1.49–1.58 Å
O ×1 at 0.0391 0.1707 0.3259; neighbours 1 P at 1.52 Å, 1 V at 1.91 Å
O ×1 at 0.1679 0.0810 0.6545; neighbours 1 P at 1.56 Å, 1 V at 1.81 Å
O ×1 at 0.1529 0.5396 0.0583; neighbours 1 P at 1.48 Å, 1 Cr at 1.94 Å
O ×1 at 0.2733 0.4696 0.3685; neighbours 1 P at 1.56 Å, 1 V at 1.81 Å
O ×1 at 0.4026 0.3698 0.6832; neighbours 1 P at 1.54 Å, 1 V at 1.86 Å
O ×1 at 0.5725 0.1058 0.4254; neighbours 1 P at 1.56 Å, 1 V at 1.85 Å
O ×1 at 0.5898 0.2738 0.1428; neighbours 2 P at 1.58–1.60 Å
O ×1 at 0.4227 0.7264 0.6404; neighbours 2 P at 1.58–1.61 Å
O ×1 at 0.4101 0.9109 0.9227; neighbours 1 P at 1.49 Å, 1 Cr at 1.97 Å
O ×1 at 0.5806 0.6354 0.1957; neighbours 1 P at 1.49 Å, 1 Cr at 1.95 Å
O ×1 at 0.7157 0.5116 0.8704; neighbours 1 P at 1.49 Å, 1 Cr at 1.96 Å
O ×1 at 0.8484 0.4455 0.5585; neighbours 1 P at 1.52 Å, 1 V at 1.89 Å
O ×1 at 0.8620 0.9168 0.1720; neighbours 1 P at 1.48 Å, 1 Cr at 1.95 Å
O ×1 at 0.9531 0.8396 0.8097; neighbours 1 P at 1.49 Å, 1 Cr at 1.97 Å
Volume 246.9 Å³ per formula unit, formation energy -1098 kcal/mol

PdMn3N
Space group Pm-3m (No. 221), 5 atoms in the conventional cell
Cell: a = 3.971 Å
Mn ×3 at 0.0000 0.5000 0.5000; neighbours 2 N at 1.99 Å, 8 Mn at 2.81 Å, 4 Pd at 2.81 Å
Pd ×1 at 0.0000 0.0000 0.0000; neighbours 12 Mn at 2.81 Å
N ×1 at 0.5000 0.5000 0.5000; neighbours 6 Mn at 1.99 Å
Volume 62.6 Å³ per formula unit, formation energy -49 kcal/mol

Hf3Ta
Space group Pm-3m (No. 221), 4 atoms in the conventional cell
Cell: a = 4.397 Å
Hf ×3 at 0.5000 0.0000 0.0000; neighbours 4 Ta at 3.11 Å, 8 Hf at 3.11 Å
Ta ×1 at 0.5000 0.5000 0.5000; neighbours 12 Hf at 3.11 Å
Volume 85.0 Å³ per formula unit, formation energy 14 kcal/mol

Na2H15PO11
Space group P2_1/c (No. 14), 116 atoms in the conventional cell
Cell: a = 9.220 Å, b = 10.813 Å, c = 13.132 Å, β = 128.63 °
Na ×4 at 0.8325 0.1044 0.9751; neighbours 6 O at 2.31–2.43 Å
Na ×4 at 0.8423 0.3956 0.9772; neighbours 6 O at 2.32–2.44 Å
P ×4 at 0.2937 0.2653 0.3971; neighbours 4 O at 1.52–1.60 Å
H ×4 at 0.4140 0.4335 0.3751; neighbours 1 O at 0.99 Å
H ×4 at 0.9738 0.0906 0.8311; neighbours 1 O at 0.97 Å
H ×4 at 0.8480 0.9711 0.7767; neighbours 1 O at 0.97 Å
H ×4 at 0.1207 0.2428 0.0066; neighbours 1 O at 0.97 Å
H ×4 at 0.1768 0.2255 0.1468; neighbours 1 O at 0.97 Å
H ×4 at 0.5591 0.2435 0.7215; neighbours 1 O at 0.97 Å
H ×4 at 0.5103 0.2680 0.8127; neighbours 1 O at 0.98 Å
H ×4 at 0.5561 0.9042 0.8912; neighbours 1 O at 0.97 Å
H ×4 at 0.5116 0.9891 0.7771; neighbours 1 O at 0.98 Å
H ×4 at 0.8950 0.2506 0.1869; neighbours 1 O at 0.97 Å
H ×4 at 0.6779 0.2512 0.0856; neighbours 1 O at 0.97 Å
H ×4 at 0.0031 0.3892 0.8514; neighbours 1 O at 0.98 Å
H ×4 at 0.8702 0.5027 0.7785; neighbours 1 O at 0.97 Å
H ×4 at 0.5558 0.5872 0.9140; neighbours 1 O at 0.97 Å
H ×4 at 0.4782 0.4502 0.8798; neighbours 1 O at 0.98 Å
O ×4 at 0.0994 0.2551 0.3565; neighbours 1 P at 1.52 Å
O ×4 at 0.4451 0.2491 0.5439; neighbours 1 P at 1.53 Å
O ×4 at 0.3246 0.1808 0.3193; neighbours 1 P at 1.52 Å
O ×4 at 0.3017 0.4057 0.3627; neighbours 1 H at 0.99 Å, 1 P at 1.60 Å
O ×4 at 0.9276 0.0231 0.8527; neighbours 2 H at 0.97 Å, 2 Na at 2.38–2.43 Å
O ×4 at 0.0759 0.2469 0.0566; neighbours 2 H at 0.97 Å, 2 Na at 2.35 Å
O ×4 at 0.6141 0.2514 0.8127; neighbours 2 H at 0.97 Å, 2 Na at 2.40–2.42 Å
O ×4 at 0.5636 0.9884 0.8686; neighbours 2 H at 0.97 Å, 1 Na at 2.31 Å
O ×4 at 0.7905 0.2507 0.0939; neighbours 2 H at 0.97 Å, 2 Na at 2.42–2.44 Å
O ×4 at 0.9524 0.4623 0.8626; neighbours 2 H at 0.97 Å, 2 Na at 2.32–2.39 Å
O ×4 at 0.5684 0.5059 0.8881; neighbours 2 H at 0.97 Å, 1 Na at 2.34 Å
Volume 255.7 Å³ per formula unit, formation energy -967 kcal/mol